## Relaxed crystal structures (computed, from a machine-learned potential, ±0.03 eV/atom)

V2O5
Space group P1 (No. 1), 105 atoms in the conventional cell
Cell: a = 11.090 Å, b = 11.870 Å, c = 12.336 Å, α = 90.74 °, β = 95.41 °, γ = 90.94 °
V: neighbours 4 to 6 O at 1.57–2.72 Å, 0 to 1 V at 2.65–2.74 Å
O: neighbours 0 to 3 V at 1.57–2.72 Å, 0 to 1 O at 1.21 Å
Volume 107.8 Å³ per formula unit, formation energy -2.175 eV/atom

---

VO2
Space group P2_1 (No. 4), 24 atoms in the conventional cell
Cell: a = 8.573 Å, b = 2.967 Å, c = 10.366 Å, β = 91.09 °
V ×2 at 0.4223 0.2580 0.6006; neighbours 6 O at 1.77–2.03 Å
V ×2 at 0.5548 0.7706 0.8883; neighbours 6 O at 1.75–2.06 Å
V ×2 at 0.9382 0.2455 0.3899; neighbours 6 O at 1.76–2.04 Å
V ×2 at 0.0671 0.6787 0.1124; neighbours 6 O at 1.77–2.21 Å
O ×2 at 0.2172 0.2774 0.1414; neighbours 3 V at 1.77–2.21 Å
O ×2 at 0.2886 0.7575 0.6365; neighbours 3 V at 1.91–1.96 Å
O ×2 at 0.1122 0.2478 0.4824; neighbours 3 V at 1.76–2.04 Å
O ×2 at 0.3872 0.7737 0.9826; neighbours 3 V at 1.75–2.06 Å
O ×2 at 0.4862 0.7697 0.2229; neighbours 3 V at 1.91–1.98 Å
O ×2 at 0.0218 0.2449 0.7183; neighbours 3 V at 1.89–1.94 Å
O ×2 at 0.4214 0.2608 0.4300; neighbours 3 V at 1.77–2.03 Å
O ×2 at 0.0703 0.7153 0.9267; neighbours 3 V at 1.85–2.02 Å
Volume 33.0 Å³ per formula unit, formation energy -2.398 eV/atom


## V3O8 polymorphs (±1.7 kcal/mol)

1) P1, 124.5 Å³ per formula unit, relative energy 72.3 kcal/mol
   V: 6 O at 1.60–2.25 Å, 0 to 2 V at 2.80–2.83 Å
   O: 0 to 1 O at 1.47 Å, 2 to 3 V at 1.60–2.25 Å
2) P1, 124.9 Å³ per formula unit, relative energy 19.9 kcal/mol
   V: 6 O at 1.64–2.25 Å, 2 V at 2.87 Å
   O: 2 to 3 V at 1.64–2.25 Å
3) Pnma, 140.3 Å³ per formula unit, relative energy 0.0 kcal/mol
   V: 5 to 6 O at 1.57–2.40 Å
   O: 1 to 4 V at 1.57–2.40 Å
4) P1, 119.5 Å³ per formula unit, relative energy 128.3 kcal/mol
   V: 5 to 7 O at 1.72–2.52 Å
   O: 0 to 4 V at 1.72–2.52 Å, 0 to 1 O at 1.24–1.38 Å
5) Cc, 125.2 Å³ per formula unit, relative energy 21.1 kcal/mol
   V: 6 O at 1.64–2.24 Å, 2 V at 2.86 Å
   O: 2 to 3 V at 1.64–2.24 Å
6) C2/m, 147.2 Å³ per formula unit, relative energy 51.1 kcal/mol
   V: 4 to 5 O at 1.58–2.02 Å
   O: 0 to 1 O at 1.38 Å, 1 to 3 V at 1.58–2.02 Å


## Isostructural EVO4, E = Ce, Eu, Ho, Yb and Lu, I4_1/amd (No. 141) (±0.03 eV per atom)

- CeVO4: a 7.369 Å, c 6.465 Å, volume per formula unit 87.8 Å³, E–O distance 2.42 Å, formation energy -19.17 eV per formula unit
- EuVO4: a 7.219 Å, c 6.345 Å, volume per formula unit 82.7 Å³, E–O distance 2.35 Å, formation energy -18.13 eV per formula unit
- HoVO4: a 7.103 Å, c 6.258 Å, volume per formula unit 78.9 Å³, E–O distance 2.29 Å, formation energy -19.23 eV per formula unit
- YbVO4: a 7.030 Å, c 6.218 Å, volume per formula unit 76.8 Å³, E–O distance 2.25 Å, formation energy -18.49 eV per formula unit
- LuVO4: a 7.010 Å, c 6.202 Å, volume per formula unit 76.2 Å³, E–O distance 2.24 Å, formation energy -19.11 eV per formula unit